# Polymorphs of FeH12C2N2Cl4 (calculated, machine-learned potential, ±3 kcal/mol)

a) Pccn, 239.9 Å³ per formula unit, energy above the lowest 0.0 kcal/mol
   Fe: 6 Cl at 2.41–2.53 Å
   H: 0 to 1 N at 1.03 Å, 0 to 1 C at 1.08 Å
   C: 3 H at 1.08 Å, 1 N at 1.48 Å
   N: 3 H at 1.03 Å, 1 C at 1.48 Å
   Cl: 1 to 2 Fe at 2.41–2.53 Å
b) P4_2/ncm, 239.6 Å³ per formula unit, energy above the lowest 0.0 kcal/mol
   Fe: 6 Cl at 2.41–2.53 Å
   H: 0 to 1 N at 1.03 Å, 0 to 1 C at 1.08 Å
   C: 3 H at 1.08 Å, 1 N at 1.48 Å
   N: 3 H at 1.03 Å, 1 C at 1.48 Å
   Cl: 1 to 2 Fe at 2.41–2.53 Å

---

# Crystal structures (±0.03 eV per atom)

KRu2C4Cl2O8
Space group P1 (No. 1), 68 atoms in the conventional cell
Cell: a = 9.416 Å, b = 10.812 Å, c = 13.297 Å, α = 88.67 °, β = 89.75 °, γ = 89.72 °
K: neighbours 3 to 5 O at 2.74–3.19 Å, 4 Cl at 3.05–3.28 Å
Ru: neighbours 1 C at 2.02–2.18 Å, 2 O at 2.04–2.16 Å, 1 Cl at 2.39–2.41 Å, 1 Ru at 2.52–2.54 Å
C: neighbours 2 O at 1.15–1.26 Å, 0 to 2 Ru at 2.02–2.18 Å
Cl: neighbours 1 Ru at 2.39–2.41 Å, 2 K at 3.05–3.28 Å
O: neighbours 1 C at 1.15–1.26 Å, 0 to 1 Ru at 2.04–2.16 Å, 0 to 1 K at 2.74–3.19 Å
Volume 338.4 Å³ per formula unit, formation energy -14.47 eV per formula unit

---

KZr6CCl15
Space group Pmma (No. 51), 92 atoms in the conventional cell
Cell: a = 18.396 Å, b = 13.793 Å, c = 9.643 Å
K ×4 at 0.7500 0.2516 0.6637; neighbours 10 Cl at 3.31–3.47 Å
Zr ×8 at 0.5294 0.3834 0.3421; neighbours 1 C at 2.28 Å, 5 Cl at 2.52–2.63 Å
Zr ×8 at 0.6621 0.1169 0.1552; neighbours 1 C at 2.28 Å, 5 Cl at 2.52–2.62 Å
Zr ×4 at 0.8854 0.5000 0.5810; neighbours 1 C at 2.25 Å, 5 Cl at 2.51–2.68 Å
Zr ×2 at 0.7500 0.0000 0.9231; neighbours 1 C at 2.23 Å, 5 Cl at 2.54–2.59 Å
Zr ×2 at 0.2500 0.0000 0.6143; neighbours 1 C at 2.23 Å, 5 Cl at 2.51–2.60 Å
C ×2 at 0.7500 0.0000 0.1542; neighbours 6 Zr at 2.23–2.28 Å
C ×2 at 0.0000 0.5000 0.5000; neighbours 6 Zr at 2.25–2.28 Å
Cl ×8 at 0.8459 0.1277 0.4168; neighbours 2 Zr at 2.51–2.53 Å, 1 K at 3.42 Å
Cl ×4 at 0.0000 0.2435 0.5000; neighbours 2 Zr at 2.52 Å
Cl ×8 at 0.5610 0.2507 0.1559; neighbours 2 Zr at 2.62 Å
Cl ×8 at 0.3392 0.6269 0.5837; neighbours 2 Zr at 2.51 Å, 1 K at 3.35 Å
Cl ×4 at 0.4347 0.5000 0.8468; neighbours 2 Zr at 2.52 Å
Cl ×8 at 0.1527 0.1286 0.1070; neighbours 2 Zr at 2.54 Å, 1 K at 3.31 Å
Cl ×8 at 0.9031 0.6297 0.7633; neighbours 2 Zr at 2.53 Å, 1 K at 3.40 Å
Cl ×4 at 0.4430 0.0000 0.8445; neighbours 2 Zr at 2.52 Å
Cl ×2 at 0.2500 0.5000 0.3169; neighbours 2 Zr at 2.68 Å, 2 K at 3.43 Å
Cl ×2 at 0.7500 0.0000 0.6549; neighbours 2 Zr at 2.59 Å, 2 K at 3.47 Å
Cl ×4 at 0.2500 0.7427 0.8517; neighbours 2 Zr at 2.52 Å
Volume 611.7 Å³ per formula unit, formation energy -47.46 eV per formula unit

---

La8C8Cl5
Space group P2_1/c (No. 14), 42 atoms in the conventional cell
Cell: a = 7.732 Å, b = 16.941 Å, c = 6.915 Å, β = 104.60 °
La ×4 at 0.3025 0.8268 0.1074; neighbours 4 C at 2.44–2.75 Å, 4 Cl at 3.03–3.78 Å
La ×4 at 0.1569 0.0686 0.1243; neighbours 5 C at 2.45–2.77 Å, 3 Cl at 2.95–3.21 Å
La ×4 at 0.9169 0.8055 0.3707; neighbours 6 C at 2.64–2.81 Å, 3 Cl at 2.97–3.29 Å
La ×4 at 0.7715 0.0509 0.3830; neighbours 5 C at 2.44–2.96 Å, 3 Cl at 3.05–3.24 Å
C ×4 at 0.0445 0.6603 0.2662; neighbours 1 C at 1.34 Å, 5 La at 2.45–2.81 Å
C ×4 at 0.0951 0.9142 0.2201; neighbours 1 C at 1.35 Å, 5 La at 2.45–2.77 Å
C ×4 at 0.9768 0.9610 0.2779; neighbours 1 C at 1.35 Å, 5 La at 2.44–2.78 Å
C ×4 at 0.1519 0.7149 0.2169; neighbours 1 C at 1.34 Å, 5 La at 2.44–2.96 Å
Cl ×4 at 0.4167 0.4027 0.0250; neighbours 5 La at 3.02–3.29 Å
Cl ×4 at 0.6409 0.7963 0.9737; neighbours 5 La at 2.95–3.78 Å
Cl ×2 at 0.5000 0.5000 0.5000; neighbours 6 La at 3.06–3.47 Å
Volume 438.3 Å³ per formula unit, formation energy -25.27 eV per formula unit

---

La3C3Cl2
Space group P2_1/c (No. 14), 32 atoms in the conventional cell
Cell: a = 7.713 Å, b = 12.902 Å, c = 6.913 Å, β = 104.70 °
La ×4 at 0.2341 0.8500 0.6380; neighbours 4 C at 2.46–2.74 Å, 4 Cl at 3.06–3.79 Å
La ×4 at 0.6223 0.8228 0.3747; neighbours 6 C at 2.64–2.84 Å, 3 Cl at 2.93–3.23 Å
La ×4 at 0.3064 0.0064 0.1254; neighbours 5 C at 2.45–2.91 Å, 3 Cl at 2.97–3.23 Å
C ×4 at 0.3887 0.7039 0.5268; neighbours 1 C at 1.35 Å, 5 La at 2.46–2.91 Å
C ×4 at 0.5034 0.3678 0.5236; neighbours 1 C at 1.35 Å, 5 La at 2.45–2.80 Å
C ×4 at 0.4422 0.5307 0.0293; neighbours 1 C at 1.33 Å, 5 La at 2.47–2.84 Å
Cl ×4 at 0.8918 0.6873 0.2742; neighbours 5 La at 2.93–3.79 Å
Cl ×4 at 0.0481 0.4434 0.2341; neighbours 5 La at 3.00–3.23 Å
Volume 166.4 Å³ per formula unit, formation energy -9.94 eV per formula unit

---

La20C20Cl13
Space group P2_1/c (No. 14), 106 atoms in the conventional cell
Cell: a = 7.720 Å, b = 42.768 Å, c = 6.914 Å, β = 104.70 °
La ×4 at 0.3528 0.7720 0.3857; neighbours 6 C at 2.64–2.83 Å, 3 Cl at 2.94–3.25 Å
La ×4 at 0.3329 0.1724 0.3655; neighbours 5 C at 2.44–2.91 Å, 3 Cl at 2.99–3.22 Å
La ×4 at 0.2019 0.9302 0.8921; neighbours 4 C at 2.44–2.75 Å, 4 Cl at 3.03–3.71 Å
La ×4 at 0.4112 0.4229 0.8692; neighbours 6 C at 2.64–2.80 Å, 3 Cl at 2.94–3.27 Å
La ×4 at 0.7277 0.4793 0.1182; neighbours 5 C at 2.44–2.96 Å, 3 Cl at 3.06–3.23 Å
La ×4 at 0.2803 0.8232 0.8868; neighbours 5 C at 2.45–2.91 Å, 3 Cl at 2.96–3.24 Å
La ×4 at 0.6588 0.9731 0.1249; neighbours 5 C at 2.45–2.78 Å, 3 Cl at 2.92–3.19 Å
La ×4 at 0.7401 0.7802 0.1225; neighbours 4 C at 2.46–2.74 Å, 4 Cl at 3.06–3.79 Å
La ×4 at 0.7945 0.1302 0.6014; neighbours 4 C at 2.46–2.74 Å, 4 Cl at 3.06–3.84 Å
La ×4 at 0.5928 0.8789 0.1342; neighbours 6 C at 2.63–2.83 Å, 3 Cl at 2.96–3.24 Å
C ×4 at 0.5231 0.9846 0.7219; neighbours 1 C at 1.34 Å, 5 La at 2.44–2.79 Å
C ×4 at 0.5219 0.2856 0.7163; neighbours 1 C at 1.35 Å, 5 La at 2.45–2.80 Å
C ×4 at 0.6402 0.1134 0.2138; neighbours 1 C at 1.35 Å, 5 La at 2.44–2.91 Å
C ×4 at 0.4139 0.2640 0.7664; neighbours 1 C at 1.35 Å, 5 La at 2.46–2.91 Å
C ×4 at 0.5405 0.4363 0.2662; neighbours 1 C at 1.34 Å, 5 La at 2.45–2.81 Å
C ×4 at 0.4677 0.3162 0.2687; neighbours 1 C at 1.33 Å, 5 La at 2.47–2.83 Å
C ×4 at 0.6465 0.4145 0.2157; neighbours 1 C at 1.34 Å, 5 La at 2.46–2.96 Å
C ×4 at 0.4688 0.6349 0.2372; neighbours 1 C at 1.35 Å, 5 La at 2.44–2.80 Å
C ×4 at 0.5933 0.4657 0.7199; neighbours 1 C at 1.34 Å, 5 La at 2.45–2.78 Å
C ×4 at 0.4158 0.8346 0.2895; neighbours 1 C at 1.33 Å, 5 La at 2.47–2.83 Å
Cl ×4 at 0.9795 0.3084 0.0041; neighbours 5 La at 3.00–3.25 Å
Cl ×4 at 0.1372 0.0798 0.9705; neighbours 5 La at 2.92–3.84 Å
Cl ×4 at 0.0819 0.0382 0.4727; neighbours 5 La at 3.03–3.27 Å
Cl ×4 at 0.0827 0.7688 0.9877; neighbours 5 La at 2.94–3.79 Å
Cl ×4 at 0.0753 0.3427 0.4742; neighbours 5 La at 2.99–3.24 Å
Cl ×2 at 0.0000 0.0000 0.0000; neighbours 6 La at 3.06–3.53 Å
Cl ×4 at 0.1354 0.1171 0.4671; neighbours 5 La at 2.94–3.71 Å
Volume 1104.1 Å³ per formula unit, formation energy -65.04 eV per formula unit

---

La2CN3Cl
Space group Cmmm (No. 65), 28 atoms in the conventional cell
Cell: a = 9.566 Å, b = 13.352 Å, c = 3.929 Å
La ×4 at 0.2898 0.0000 0.5000; neighbours 4 N at 2.34–2.62 Å, 4 Cl at 3.25 Å
La ×4 at 0.0000 0.8616 0.0000; neighbours 6 N at 2.38–2.61 Å, 1 Cl at 3.19 Å
C ×4 at 0.7500 0.2500 0.5000; neighbours 2 N at 1.23 Å
N ×4 at 0.8429 0.0000 0.0000; neighbours 4 La at 2.34–2.38 Å
N ×8 at 0.8280 0.1771 0.5000; neighbours 1 C at 1.23 Å, 3 La at 2.61 Å
Cl ×4 at 0.0000 0.3775 0.0000; neighbours 5 La at 3.19–3.25 Å
Volume 125.5 Å³ per formula unit, formation energy -10.27 eV per formula unit

---

# Polymorphs of C2H13Cl2FO8 (±7 meV/atom)

1) P-1, 315.4 Å³ per formula unit, energy above the lowest 383 meV/atom
   H: 0 to 1 O at 0.97–1.07 Å, 0 to 1 H at 0.74 Å
   C: 0 to 1 F at 1.34 Å, 1 C at 1.54 Å, 0 to 2 Cl at 1.75–1.77 Å, 0 to 2 O at 1.21–1.30 Å
   Cl: 1 C at 1.75–1.77 Å
   O: 0 to 2 H at 0.97–1.07 Å, 0 to 1 C at 1.21–1.30 Å, 0 to 1 O at 1.32 Å
   F: 1 C at 1.34 Å

2) P-1, 267.3 Å³ per formula unit, energy above the lowest 0 meV/atom
   H: 1 O at 0.97–1.06 Å
   C: 0 to 1 F at 1.35 Å, 1 C at 1.56 Å, 0 to 2 Cl at 1.76 Å, 0 to 2 O at 1.24 Å
   Cl: 1 C at 1.76 Å
   O: 0 to 1 C at 1.24 Å, 0 to 3 H at 0.97–1.06 Å
   F: 1 C at 1.35 Å

---

# Polymorphs of CPN2Cl3

a) P2_1/c, 139.1 Å³ per formula unit, energy above the lowest 17 meV/atom
   P: 2 N at 1.58–1.61 Å, 2 Cl at 1.98–1.99 Å
   C: 2 N at 1.30 Å, 1 Cl at 1.75 Å
   N: 1 C at 1.30 Å, 1 P at 1.58–1.61 Å
   Cl: 0 to 1 P at 1.98–1.99 Å, 0 to 1 C at 1.75 Å

b) P2_1/c, 139.9 Å³ per formula unit, energy above the lowest 0 meV/atom
   P: 1 to 2 N at 1.55–1.60 Å, 2 to 3 Cl at 1.96–2.00 Å
   C: 2 to 3 N at 1.32–1.37 Å, 0 to 1 Cl at 1.73 Å
   N: 1 to 2 C at 1.32–1.37 Å, 0 to 1 P at 1.55–1.60 Å
   Cl: 0 to 1 P at 1.96–2.00 Å, 0 to 1 C at 1.73 Å